## Lowest-energy products of mixtures of solids, 0 K (computed)

EuO + Cu: no products of lower energy found
LaF3 + DyF3: no products of lower energy found
SnF4 + 2 Cd = Sn + 2 CdF2   -39 ± 3 kcal/mol
IrS2 + ThS2: no products of lower energy found